## Relaxed crystal structures (calculated, ±0.7 kcal/mol per atom)

### K2Zr2O5
Space group Pnna (No. 52), 36 atoms in the conventional cell
Cell: a = 5.832 Å, b = 10.747 Å, c = 8.669 Å
K ×8 at 0.5664 0.8328 0.4252
Zr ×8 at 0.0314 0.5758 0.3392
O ×4 at 0.9900 0.7500 0.2500
O ×4 at 0.7500 0.5000 0.8261
O ×4 at 0.7500 0.5000 0.2421
O ×8 at 0.8732 0.8936 0.9484
Volume 135.8 Å³ per formula unit, formation energy −647 kcal/mol

---

### SiO2
Space group C2/c (No. 15), 72 atoms in the conventional cell
Cell: a = 13.809 Å, b = 4.915 Å, c = 17.186 Å, β = 106.41 °
Si ×8 at 0.2593 0.2210 0.8046
Si ×8 at 0.5572 0.4267 0.3391
Si ×8 at 0.0203 0.5918 0.5921
O ×8 at 0.3651 0.1919 0.8728
O ×8 at 0.5019 0.1593 0.1460
O ×4 at 0.5000 0.5425 0.2500
O ×8 at 0.2454 0.4697 0.2726
O ×8 at 0.1723 0.1455 0.8460
O ×4 at 0.5000 0.0000 0.0000
O ×8 at 0.9454 0.8399 0.5959
Volume 46.6 Å³ per formula unit, formation energy −219 kcal/mol

---

### Na3ScSi2GeSO12
Space group P1 (No. 1), 40 atoms in the conventional cell
Cell: a = 8.576 Å, b = 8.736 Å, c = 8.747 Å, α = 94.23 °, β = 115.46 °, γ = 118.67 °
Na ×1 at 0.5101 0.7565 0.5927
Na ×1 at 0.1988 0.3399 0.9419
Na ×1 at 0.8126 0.5868 0.0869
Na ×1 at 0.5167 0.2661 0.3822
Na ×1 at 0.0251 0.5407 0.5292
Na ×1 at 0.9718 0.9803 0.0521
Sc ×1 at 0.7091 0.6654 0.3523
Sc ×1 at 0.6918 0.1325 0.8537
Si ×1 at 0.4755 0.7200 0.9458
Si ×1 at 0.1799 0.4340 0.2483
Si ×1 at 0.7771 0.5452 0.7444
Si ×1 at 0.2395 0.9694 0.4547
Ge ×1 at 0.3009 0.3667 0.6192
Ge ×1 at 0.2070 0.7710 0.1089
S ×1 at 0.8421 0.0912 0.5567
S ×1 at 0.4900 0.2440 0.0377
O ×1 at 0.6158 0.6818 0.1063
O ×1 at 0.4058 0.4962 0.2874
O ×1 at 0.6985 0.8926 0.4396
O ×1 at 0.7682 0.3715 0.7971
O ×1 at 0.4183 0.9633 0.6119
O ×1 at 0.5764 0.1398 0.0204
O ×1 at 0.4533 0.3207 0.8928
O ×1 at 0.5714 0.5426 0.7089
O ×1 at 0.2919 0.1821 0.4945
O ×1 at 0.1451 0.6017 0.2087
O ×1 at 0.7787 0.2034 0.4739
O ×1 at 0.3403 0.7683 0.0094
O ×1 at 0.6566 0.4034 0.2155
O ×1 at 0.8046 0.5801 0.5777
O ×1 at 0.0073 0.8025 0.3944
O ×1 at 0.9945 0.2485 0.0770
O ×1 at 0.8492 0.0946 0.7289
O ×1 at 0.6150 0.8771 0.8917
O ×1 at 0.2869 0.5187 0.7692
O ×1 at 0.1784 0.4297 0.4349
O ×1 at 0.0572 0.1555 0.6022
O ×1 at 0.9699 0.7292 0.9364
O ×1 at 0.2690 0.9537 0.2742
O ×1 at 0.3003 0.1335 0.0402
Volume 242.8 Å³ per formula unit, formation energy −1180 kcal/mol